## Crystal structures (calculated, machine-learned potential, ±0.03 eV per atom)

K2SnCl6
Space group P2_1/c (No. 14), 18 atoms in the conventional cell
Cell: a = 6.955 Å, b = 7.050 Å, c = 12.010 Å, β = 124.88 °
K ×4 at 0.7370 0.4540 0.2490
Sn ×2 at 0.0000 0.5000 0.0000
Cl ×4 at 0.7725 0.7223 0.4749
Cl ×4 at 0.6920 0.2035 0.4699
Cl ×4 at 0.8138 0.0024 0.2574
Volume 241.5 Å³ per formula unit, formation energy -15.59 eV per formula unit

---

K2SnCl6
Space group Fm-3m (No. 225), 36 atoms in the conventional cell
Cell: a = 9.844 Å
K ×8 at 0.2500 0.7500 0.2500
Sn ×4 at 0.0000 0.5000 0.5000
Cl ×24 at 0.0000 0.0000 0.7546
Volume 238.4 Å³ per formula unit, formation energy -15.54 eV per formula unit
Same arrangement of atoms: K2SeBr6, Rb2MoBr6, K2ReBr6, Cs2TeCl6

---

K2SrCl4
Space group Pc (No. 7), 28 atoms in the conventional cell
Cell: a = 7.798 Å, b = 12.890 Å, c = 7.923 Å, β = 109.12 °
K ×2 at 0.3032 0.4438 0.1769
K ×2 at 0.8241 0.9420 0.7048
K ×2 at 0.9450 0.3101 0.5722
K ×2 at 0.2597 0.1243 0.0036
Sr ×2 at 0.4268 0.8023 0.0439
Sr ×2 at 0.7460 0.6235 0.5131
Cl ×2 at 0.6083 0.2576 0.2528
Cl ×2 at 0.7842 0.1909 0.8183
Cl ×2 at 0.0997 0.7415 0.7423
Cl ×2 at 0.1034 0.0839 0.5836
Cl ×2 at 0.3474 0.6778 0.3200
Cl ×2 at 0.5099 0.0159 0.3821
Cl ×2 at 0.5686 0.5701 0.0615
Cl ×2 at 0.9736 0.4964 0.8532
Volume 188.1 Å³ per formula unit, formation energy -17.64 eV per formula unit

---

K2SrCl4
Space group R-3m (No. 166), 21 atoms in the conventional cell
Cell: a = 5.190 Å, c = 26.143 Å
K ×6 at 0.3333 0.6667 0.8965
Sr ×3 at 0.3333 0.6667 0.6667
Cl ×6 at 0.3333 0.6667 0.7781
Cl ×6 at 0.6667 0.3333 0.6958
Volume 203.3 Å³ per formula unit, formation energy -17.27 eV per formula unit

---

KSr2Cl5
Space group P2_1/c (No. 14), 32 atoms in the conventional cell
Cell: a = 8.771 Å, b = 7.785 Å, c = 12.572 Å, β = 90.05 °
K ×4 at 0.5088 0.9578 0.3304
Sr ×4 at 0.0010 0.9772 0.3229
Sr ×4 at 0.2514 0.9320 0.0060
Cl ×4 at 0.5370 0.8304 0.0919
Cl ×4 at 0.2179 0.1711 0.1834
Cl ×4 at 0.2316 0.6947 0.2831
Cl ×4 at 0.2203 0.5457 0.0023
Cl ×4 at 0.0383 0.3396 0.3996
Volume 214.6 Å³ per formula unit, formation energy -21.98 eV per formula unit

---

K2TaCl6
Space group Fm-3m (No. 225), 36 atoms in the conventional cell
Cell: a = 9.806 Å
K ×8 at 0.7500 0.7500 0.2500
Ta ×4 at 0.0000 0.0000 0.5000
Cl ×24 at 0.5000 0.7551 0.0000
Volume 235.7 Å³ per formula unit, formation energy -16.78 eV per formula unit
Same arrangement of atoms: K2SnF6, K2TeBr6, K2TiCl6, Rb2ZrCl6

---

K3TaCl6
Space group Fm-3m (No. 225), 40 atoms in the conventional cell
Cell: a = 10.654 Å
K ×8 at 0.2500 0.7500 0.7500
K ×4 at 0.0000 0.0000 0.0000
Ta ×4 at 0.0000 0.0000 0.5000
Cl ×24 at 0.7305 0.0000 0.0000
Volume 302.3 Å³ per formula unit, formation energy -18.03 eV per formula unit
Same arrangement of atoms: K3TmCl6, Rb3ErF6, Cs3InCl6, Rb3PrCl6

---

KTaCl6
Space group C2/c (No. 15), 32 atoms in the conventional cell
Cell: a = 11.713 Å, b = 6.085 Å, c = 11.786 Å, β = 101.67 °
K ×4 at 0.5000 0.5946 0.7500
Ta ×4 at 0.7500 0.7500 0.5000
Cl ×8 at 0.9232 0.5980 0.6068
Cl ×8 at 0.7131 0.9092 0.6705
Cl ×8 at 0.6457 0.5647 0.0328
Volume 205.7 Å³ per formula unit, formation energy -13.92 eV per formula unit


## Crystal structures (±0.03 eV/atom)

### KTb2Cl7
Space group P2_1/c (No. 14), 40 atoms in the conventional cell
Cell: a = 6.880 Å, b = 12.600 Å, c = 12.532 Å, β = 91.29 °
K ×4; neighbours 10 Cl at 3.14–3.85 Å
Tb ×4; neighbours 7 Cl at 2.68–2.76 Å
Tb ×4; neighbours 7 Cl at 2.68–2.74 Å
Cl ×4; neighbours 2 Tb at 2.71 Å, 2 K at 3.24–3.81 Å
Cl ×4; neighbours 2 Tb at 2.74–2.76 Å, 2 K at 3.25–3.85 Å
Cl ×4; neighbours 2 Tb at 2.69 Å, 1 K at 3.55 Å
Cl ×4; neighbours 2 Tb at 2.69 Å, 1 K at 3.30 Å
Cl ×4; neighbours 2 Tb at 2.68–2.72 Å, 1 K at 3.14 Å
Cl ×4; neighbours 2 Tb at 2.73 Å, 2 K at 3.20–3.78 Å
Cl ×4; neighbours 2 Tb at 2.68–2.73 Å, 1 K at 3.15 Å
Volume 271.5 Å³ per formula unit, formation energy -2.578 eV/atom

---

### K3TbCl6
Space group Fm-3m (No. 225), 40 atoms in the conventional cell
Cell: a = 11.029 Å
K ×8; neighbours 12 Cl at 3.90 Å
K ×4; neighbours 6 Cl at 2.90 Å
Tb ×4; neighbours 6 Cl at 2.62 Å
Cl ×24; neighbours 1 Tb at 2.62 Å, 5 K at 2.90–3.90 Å
Volume 335.4 Å³ per formula unit, formation energy -2.348 eV/atom
Same arrangement of atoms: Cs3PrCl6, Cs3DyCl6, Na3CoF6, Cs3BiI6

---

### K3Tc2Cl8
Space group P3_121 (No. 152), 39 atoms in the conventional cell
Cell: a = 12.503 Å, c = 8.056 Å
K ×6; neighbours 10 Cl at 3.09–3.70 Å
K ×3; neighbours 8 Cl at 3.10–3.68 Å
Tc ×6; neighbours 1 Tc at 2.11 Å, 4 Cl at 2.33–2.39 Å
Cl ×6; neighbours 1 Tc at 2.36 Å, 3 K at 3.10–3.32 Å
Cl ×6; neighbours 1 Tc at 2.39 Å, 4 K at 3.17–3.26 Å
Cl ×6; neighbours 1 Tc at 2.33 Å, 3 K at 3.41–3.70 Å
Cl ×6; neighbours 1 Tc at 2.38 Å, 4 K at 3.09–3.31 Å
Volume 363.5 Å³ per formula unit, formation energy -1.499 eV/atom

---

### K2TcCl6
Space group Fm-3m (No. 225), 36 atoms in the conventional cell
Cell: a = 9.684 Å
K ×8; neighbours 12 Cl at 3.42 Å
Tc ×4; neighbours 6 Cl at 2.35 Å
Cl ×24; neighbours 1 Tc at 2.35 Å, 4 K at 3.42 Å
Volume 227.0 Å³ per formula unit, formation energy -1.564 eV/atom
Same arrangement of atoms: Cs2SnBr6, K2MnCl6, Tl2TeCl6, K2SeBr6